Rb3Sb2Br9 polymorphs (computed, from a machine-learned potential, ±9 kJ/mol)

A) P-3m1, 489.6 Å³ per formula unit, energy above the lowest 22.7 kJ/mol
   Rb: 12 Br at 3.84–3.96 Å
   Sb: 6 Br at 2.64–2.90 Å
   Br: 1 to 2 Sb at 2.64–2.90 Å, 4 Rb at 3.84–3.96 Å
B) P2_1/c, 490.0 Å³ per formula unit, energy above the lowest 0.0 kJ/mol
   Rb: 9 to 10 Br at 3.37–4.33 Å
   Sb: 6 Br at 2.63–3.01 Å
   Br: 1 to 2 Sb at 2.63–3.01 Å, 3 to 4 Rb at 3.37–4.33 Å

Rb3SbF6 polymorphs (±7 meV/atom)

1) Fm-3m, 217.2 Å³ per formula unit, relative energy 77 meV/atom; a = 9.542 Å
   Rb (0.250, 0.250, 0.750): 12 F at 3.38 Å
   Rb (0.000, 0.000, 0.500): 6 F at 2.60 Å
   Sb (0.000, 0.500, 0.500): 6 F at 2.17 Å
   F (0.727, 0.000, 0.500): 1 Sb at 2.17 Å, 5 Rb at 2.60–3.38 Å
2) Cm, 326.2 Å³ per formula unit, relative energy 95 meV/atom; a = 8.947 Å, b = 11.019 Å, c = 7.119 Å, β = 111.6 °
   Rb (0.015, 0.000, 0.502): 6 F at 2.69–2.96 Å
   Rb (0.255, 0.752, 0.014): 6 F at 2.71–3.01 Å
   Sb (0.963, 0.000, 0.960): 6 F at 2.01–2.35 Å
   F (0.565, 0.621, 0.185): 1 Sb at 2.03 Å, 3 Rb at 2.80–2.96 Å
   F (0.457, 0.328, 0.781): 1 Sb at 2.27 Å, 3 Rb at 2.71–3.01 Å
   F (0.183, 0.000, 0.947): 1 Sb at 2.01 Å, 3 Rb at 2.81–2.96 Å
   F (0.783, 0.000, 0.132): 1 Sb at 2.35 Å, 3 Rb at 2.69–2.88 Å
3) Imm2, 257.0 Å³ per formula unit, relative energy 0 meV/atom; a = 6.477 Å, b = 10.559 Å, c = 7.516 Å
   Rb (0.000, 0.500, 0.364): 7 F at 2.58–3.24 Å
   Rb (0.000, 0.287, 0.851): 6 F at 2.59–3.04 Å
   Sb (0.500, 0.500, 0.650): 5 F at 1.95–2.07 Å
   F (0.778, 0.864, 0.095): 1 Sb at 2.07 Å, 3 Rb at 2.76–2.88 Å
   F (0.500, 0.500, 0.390): 1 Sb at 1.95 Å, 4 Rb at 3.04–3.24 Å
   F (0.000, 0.500, 0.021): 3 Rb at 2.58 Å

Rb3Se2O8 polymorphs (±8 kJ/mol)

1) C2/c, 230.6 Å³ per formula unit, relative energy 0.3 kJ/mol; a = 15.047 Å, b = 6.067 Å, c = 10.365 Å, β = 102.8 °
   Rb (0.000, 0.260, 0.250): 10 O at 2.84–3.19 Å
   Rb (0.810, 0.784, 0.346): 10 O at 2.83–3.70 Å
   Se (0.888, 0.703, 0.032): 4 O at 1.62–1.71 Å
   O (0.653, 0.772, 0.126): 1 Se at 1.63 Å, 4 Rb at 2.88–3.15 Å
   O (0.843, 0.497, 0.094): 1 Se at 1.62 Å, 4 Rb at 2.83–3.27 Å
   O (0.882, 0.932, 0.111): 1 Se at 1.63 Å, 4 Rb at 2.84–3.70 Å
   O (0.503, 0.153, 0.054): 1 Se at 1.71 Å, 3 Rb at 2.89–3.19 Å

2) C2/m, 226.4 Å³ per formula unit, relative energy 0.0 kJ/mol; a = 10.317 Å, b = 6.006 Å, c = 7.856 Å, β = 111.6 °
   Rb (0.000, 0.000, 0.000): 10 O at 2.88–3.19 Å
   Rb (0.304, 0.500, 0.392): 10 O at 2.89–3.24 Å
   Se (0.066, 0.500, 0.773): 4 O at 1.63–1.71 Å
   O (0.023, 0.276, 0.310): 1 Se at 1.63 Å, 4 Rb at 2.88–3.06 Å
   O (0.785, 0.500, 0.252): 1 Se at 1.63 Å, 4 Rb at 2.88–3.24 Å
   O (0.106, 0.500, 0.004): 1 Se at 1.71 Å, 3 Rb at 2.98–3.19 Å

Rb3Si polymorphs (±0.6 kcal/mol)

A) P6_3/mmc, 183.3 Å³ per formula unit, relative energy 2.3 kcal/mol; a = 8.329 Å, c = 6.102 Å
   Rb (0.371, 0.186, 0.750): 12 Rb at 3.69–5.49 Å, 2 Si at 3.72 Å
   Si (0.667, 0.333, 0.250): 6 Rb at 3.72 Å
B) I4/mmm, 167.8 Å³ per formula unit, relative energy 0.0 kcal/mol; a = 6.136 Å, c = 8.912 Å
   Rb (0.000, 0.500, 0.250): 4 Si at 3.79 Å, 10 Rb at 3.79–4.46 Å
   Rb (0.500, 0.500, 0.000): 8 Rb at 3.79 Å
   Si (0.000, 0.000, 0.000): 8 Rb at 3.79 Å